Mixtures of solids and their lowest-energy products at 0 K (calculated)

3 Rh2S3 + 14 Tl = 5 Tl2S + 2 Tl2Rh3S2   -145 ± 100 kJ/mol
PbBr2 + Ir: no products of lower energy found
FeCl2 + Hg: no products of lower energy found
4 Li3N + 5 Ga = 3 Li2Ga + 2 Li3GaN2   -341 ± 170 kJ/mol
Ag2O + In2O3 = 2 AgInO2   -28 ± 13 kJ/mol
4 TlF3 + 3 Hf = 4 Tl + 3 HfF4   -2886 ± 40 kJ/mol


CeN + Eu: no products of lower energy found
Nd2O3 + 9 Mg → 2 Mg3Nd + 3 MgO   -107 ± 30 kJ/mol
2 LuCl3 + 3 Eu → 2 Lu + 3 EuCl2   -570 ± 20 kJ/mol


Dy2Se3 + 2 Nd = Dy + DySe + 2 NdSe
Formation energies (kcal/mol): Dy2Se3 -250.3; Nd 0.0; Dy 0.0; DySe -94.6; NdSe -99.7.
ΔE = 1×(0.0) + 1×(-94.6) + 2×(-99.7) − 1×(-250.3) − 2×(0.0) ≈ -44 ± 6 kcal/mol

Dy2S3 + CdS: no products of lower energy found

Yb2O3 + Tc2O7: no products of lower energy found


3 OsSe2 + 4 Gd -> 3 Os + 2 Gd2Se3   -437 ± 11 kcal/mol
Co2S3 + La2S3: no products of lower energy found
Mn3N2 + 2 Eu -> 3 Mn + 2 EuN   -73 ± 14 kcal/mol
CeI3 + 3 Na -> Ce + 3 NaI   -51 ± 3 kcal/mol
8 SrO + 16 UO3 -> Sr3U11O36 + 5 SrUO4   -372 ± 15 kcal/mol
ThSe2 + Ho2Se3: no products of lower energy found